Relaxed crystal structure (calculated, ±0.03 eV/atom)

AgFeV2O7
Space group P-1 (No. 2), 22 atoms in the conventional cell
Cell: a = 5.592 Å, b = 7.446 Å, c = 7.623 Å, α = 65.05 °, β = 89.54 °, γ = 78.94 °
V ×2 at 0.6941 0.2251 0.7848; neighbours 4 O at 1.63–1.80 Å
V ×2 at 0.7031 0.2169 0.2543; neighbours 4 O at 1.66–1.78 Å
Fe ×2 at 0.1725 0.3205 0.4740; neighbours 6 O at 1.96–2.07 Å
Ag ×2 at 0.8217 0.6637 0.0374; neighbours 4 O at 2.23–2.74 Å
O ×2 at 0.9008 0.3671 0.6382; neighbours 1 V at 1.78 Å, 2 Fe at 2.03–2.07 Å
O ×2 at 0.9237 0.3433 0.2737; neighbours 1 V at 1.73 Å, 1 Fe at 2.01 Å, 1 Ag at 2.27 Å
O ×2 at 0.7751 0.9750 0.4115; neighbours 1 V at 1.66 Å, 1 Fe at 1.96 Å
O ×2 at 0.6790 0.2469 0.0107; neighbours 2 V at 1.78–1.80 Å, 1 Ag at 2.74 Å
O ×2 at 0.4288 0.3295 0.2945; neighbours 1 V at 1.69 Å, 1 Fe at 1.96 Å
O ×2 at 0.4098 0.3040 0.6721; neighbours 1 V at 1.69 Å, 1 Fe at 1.97 Å, 1 Ag at 2.63 Å
O ×2 at 0.7908 0.9878 0.8320; neighbours 1 V at 1.63 Å, 1 Ag at 2.23 Å
Volume 140.7 Å³ per formula unit, formation energy -1.930 eV/atom